# Crystal structures (computed, ±5 kJ/mol per atom)

CaMg6Y
Space group P4/mmm (No. 123), 8 atoms in the conventional cell
Cell: a = 6.679 Å, c = 4.661 Å
Ca ×1 at 0.0000 0.0000 0.5000; neighbours 12 Mg at 3.34–3.36 Å
Y ×1 at 0.5000 0.5000 0.5000; neighbours 12 Mg at 3.27–3.34 Å, 2 Y at 4.66 Å
Mg ×2 at 0.0000 0.5000 0.5000; neighbours 8 Mg at 3.32 Å, 2 Y at 3.34 Å, 2 Ca at 3.34 Å
Mg ×4 at 0.7432 0.2568 0.0000; neighbours 8 Mg at 3.25–3.43 Å, 2 Y at 3.27 Å, 2 Ca at 3.36 Å
Volume 207.9 Å³ per formula unit, formation energy -39 kJ/mol

CaMg2Y
Space group F-43m (No. 216), 16 atoms in the conventional cell
Cell: a = 7.696 Å
Ca ×4 at 0.7500 0.2500 0.2500; neighbours 10 Mg at 3.33–3.85 Å, 4 Y at 3.33 Å
Y ×4 at 0.0000 0.0000 0.0000; neighbours 10 Mg at 3.33–3.85 Å, 4 Ca at 3.33 Å
Mg ×4 at 0.7500 0.7500 0.2500; neighbours 4 Y at 3.33 Å, 4 Mg at 3.33 Å, 6 Ca at 3.85 Å
Mg ×4 at 0.5000 0.0000 0.0000; neighbours 4 Ca at 3.33 Å, 4 Mg at 3.33 Å, 6 Y at 3.85 Å
Volume 114.0 Å³ per formula unit, formation energy 30 kJ/mol

Ca3Mg4Zn11
Space group P6_3/mmc (No. 194), 36 atoms in the conventional cell
Cell: a = 9.303 Å, c = 9.337 Å
Ca ×6 at 0.1993 0.3987 0.7500; neighbours 5 Mg at 3.21–3.39 Å, 10 Zn at 3.25–3.34 Å, 2 Ca at 3.74 Å
Mg ×2 at 0.0000 0.0000 0.7500; neighbours 6 Zn at 2.89 Å, 3 Ca at 3.21 Å
Mg ×6 at 0.5000 0.0000 0.5000; neighbours 8 Zn at 2.60–2.92 Å, 4 Ca at 3.39 Å
Zn ×12 at 0.1533 0.3065 0.4113; neighbours 3 Mg at 2.89–2.92 Å, 6 Zn at 2.93–3.01 Å, 3 Ca at 3.25–3.28 Å
Zn ×6 at 0.8565 0.4283 0.7500; neighbours 2 Mg at 2.60 Å, 8 Zn at 2.65–2.93 Å, 2 Ca at 3.34 Å
Zn ×4 at 0.6667 0.3333 0.5113; neighbours 3 Mg at 2.69 Å, 6 Zn at 2.70–2.99 Å, 3 Ca at 3.26 Å
Volume 350.0 Å³ per formula unit, formation energy -203 kJ/mol

CaMg14Zr
Space group P4/mmm (No. 123), 16 atoms in the conventional cell
Cell: a = 6.542 Å, c = 8.767 Å
Ca ×1 at 0.0000 0.0000 0.5000; neighbours 12 Mg at 3.27–3.30 Å
Mg ×1 at 0.0000 0.0000 0.0000; neighbours 12 Mg at 3.22–3.27 Å
Mg ×1 at 0.5000 0.5000 0.0000; neighbours 12 Mg at 3.08–3.27 Å
Mg ×2 at 0.5000 0.0000 0.5000; neighbours 8 Mg at 3.23 Å, 2 Zr at 3.27 Å, 2 Ca at 3.27 Å
Mg ×2 at 0.5000 0.0000 0.0000; neighbours 12 Mg at 3.15–3.27 Å
Mg ×8 at 0.2608 0.7392 0.7563; neighbours 10 Mg at 3.08–3.41 Å, 1 Zr at 3.15 Å, 1 Ca at 3.30 Å
Zr ×1 at 0.5000 0.5000 0.5000; neighbours 12 Mg at 3.15–3.27 Å
Volume 375.2 Å³ per formula unit, formation energy 31 kJ/mol